Polymorphs of MgNb4I4O8 (computed, from a machine-learned potential, ±11 kJ/mol)

A) Pm, 316.5 Å³ per formula unit, energy above the lowest 0.0 kJ/mol; a = 4.032 Å, b = 3.778 Å, c = 20.778 Å, β = 90.2 °
   Mg: 5 O at 2.00–2.06 Å
   Nb: 5 O at 1.76–2.27 Å, 2 I at 2.91–2.95 Å
   I: 2 Nb at 2.91–2.95 Å
   O: 2 to 3 Nb at 1.76–2.27 Å, 0 to 2 Mg at 2.00–2.06 Å
B) Pm, 337.2 Å³ per formula unit, energy above the lowest 124.1 kJ/mol; a = 3.797 Å, b = 3.905 Å, c = 22.740 Å, β = 90.5 °
   Mg: 4 I at 2.67–2.69 Å
   Nb: 5 O at 1.81–2.13 Å, 2 I at 2.98–3.78 Å
   I: 2 Nb at 2.98–3.78 Å, 0 to 2 Mg at 2.67–2.69 Å
   O: 2 to 3 Nb at 1.81–2.13 Å
C) Pm, 312.8 Å³ per formula unit, energy above the lowest 128.5 kJ/mol; a = 3.830 Å, b = 3.903 Å, c = 20.923 Å, β = 90.2 °
   Mg: 1 O at 1.96 Å, 5 I at 2.76–3.00 Å
   Nb: 5 O at 1.87–2.17 Å, 2 I at 2.95–3.72 Å
   I: 0 to 4 Mg at 2.76–3.00 Å, 2 Nb at 2.95–3.72 Å
   O: 2 to 3 Nb at 1.87–2.17 Å, 0 to 1 Mg at 1.96 Å

* * *

Lowest-energy products of mixtures of solids, 0 K

2 NbI5 + 5 Mg ⟶ 2 Nb + 5 MgI2
Formation energies (kcal/mol): NbI5 -66.2; Mg 0.0; Nb 0.0; MgI2 -87.8.
ΔE = 2×(0.0) + 5×(-87.8) − 2×(-66.2) − 5×(0.0) ≈ -307 ± 8 kcal/mol

10 HgCl2 + 4 V ⟶ 5 Hg2Cl2 + 2 VCl2 + 2 VCl3
Formation energies (kcal/mol): HgCl2 -55; V 0; Hg2Cl2 -63; VCl2 -111; VCl3 -141.
ΔE = 5×(-63) + 2×(-111) + 2×(-141) − 10×(-55) − 4×(0) = -269 ± 15 kcal/mol

WCl6 + ZnCl2: no products of lower energy found

* * *

NbI5 + 5 Cs ⟶ Nb + 5 CsI   -1464 ± 20 kJ/mol
TlCl3 + GaCl3: no products of lower energy found
GdN + SmN: no products of lower energy found
EuCl2 + Ag: no products of lower energy found
Ag2Se + PuSe2: no products of lower energy found
Tc2O7 + 14 K ⟶ 2 Tc + 7 K2O   -1391 ± 40 kJ/mol

* * *

NbI5 + BiI3: no products of lower energy found
Pr2Te3 + BaTe: no products of lower energy found